## Crystal structures (computed, ±0.07 eV per atom)

### Pu4Zr
Space group R3m (No. 160), 15 atoms in the conventional cell
Cell: a = 3.294 Å, c = 40.332 Å
Pu ×3; neighbours 3 Zr at 3.25 Å, 9 Pu at 3.29–3.32 Å
Pu ×3; neighbours 15 Pu at 3.29–4.66 Å
Pu ×3; neighbours 15 Pu at 3.29–4.66 Å
Pu ×3; neighbours 3 Zr at 3.25 Å, 9 Pu at 3.29–3.35 Å
Zr ×3; neighbours 6 Pu at 3.25 Å, 6 Zr at 3.29 Å
Volume 126.3 Å³ per formula unit, formation energy 0.19 eV per formula unit

### Rb
Space group P-1 (No. 2), 2 atoms in the conventional cell
Cell: a = 4.832 Å, b = 4.948 Å, c = 8.301 Å, α = 83.27 °, β = 80.64 °, γ = 62.47 °
Rb ×2; neighbours 11 Rb at 4.80–5.19 Å
Volume 86.7 Å³ per formula unit, formation energy 0.00 eV per formula unit

### Rb
Space group C2/m (No. 12), 4 atoms in the conventional cell
Cell: a = 7.356 Å, b = 6.436 Å, c = 7.376 Å, β = 90.21 °
Rb ×4; neighbours 12 Rb at 4.88–5.22 Å
Volume 87.3 Å³ per formula unit, formation energy 0.00 eV per formula unit